## Polymorphs of Ca2VWO6 (computed, from a machine-learned potential, ±6 kJ/mol)

A) P2_1/c, 114.1 Å³ per formula unit, energy above the lowest 0.0 kJ/mol; a = 5.387 Å, b = 5.517 Å, c = 9.369 Å, β = 124.9 °
   Ca (0.239, 0.952, 0.249): 9 O at 2.34–3.10 Å
   V (0.000, 0.500, 0.000): 6 O at 2.02–2.03 Å
   W (0.500, 0.000, 0.000): 6 O at 1.93 Å
   O (0.742, 0.713, 0.044): 1 W at 1.94 Å, 1 V at 2.03 Å, 3 Ca at 2.37–2.69 Å
   O (0.170, 0.799, 0.959): 1 W at 1.94 Å, 1 V at 2.03 Å, 3 Ca at 2.37–2.66 Å
   O (0.337, 0.522, 0.255): 1 W at 1.93 Å, 1 V at 2.02 Å, 3 Ca at 2.34–3.10 Å
B) C2/m, 114.5 Å³ per formula unit, energy above the lowest 15.5 kJ/mol; a = 9.420 Å, b = 5.457 Å, c = 5.475 Å, β = 125.6 °
   Ca (0.250, 0.000, 0.236): 12 O at 2.33–3.14 Å
   V (0.500, 0.000, 0.000): 6 O at 1.99–2.02 Å
   W (0.500, 0.500, 0.500): 6 O at 1.93 Å
   O (0.547, 0.253, 0.792): 1 W at 1.94 Å, 1 V at 1.99 Å, 4 Ca at 2.43–3.03 Å
   O (0.256, 0.500, 0.344): 1 W at 1.93 Å, 1 V at 2.02 Å, 4 Ca at 2.33–3.14 Å

---

## Polymorphs of CaWSi2O6

a) Pbca, 128.6 Å³ per formula unit, energy above the lowest 150.7 kJ/mol; a = 5.390 Å, b = 19.514 Å, c = 9.781 Å
   Ca: 6 O at 2.25–2.46 Å
   Si: 4 O at 1.57–1.70 Å
   W: 5 O at 2.12–2.81 Å
   O: 1 to 2 Si at 1.57–1.70 Å, 0 to 1 W at 2.12–2.81 Å, 0 to 2 Ca at 2.25–2.46 Å
b) P-1, 111.7 Å³ per formula unit, energy above the lowest 0.0 kJ/mol; a = 5.105 Å, b = 6.733 Å, c = 6.839 Å, α = 78.9 °, β = 79.0 °, γ = 78.9 °
   Ca: 8 O at 2.31–2.74 Å
   Si: 4 O at 1.58–1.67 Å
   W: 6 O at 2.15–2.23 Å, 1 W at 2.52 Å
   O: 1 to 2 Si at 1.58–1.67 Å, 1 to 2 Ca at 2.31–2.74 Å, 0 to 2 W at 2.15–2.23 Å

---

## Polymorphs of CaWF5 (±1.1 kcal/mol)

A) C2/c, 109.8 Å³ per formula unit, energy above the lowest 0.0 kcal/mol; a = 9.229 Å, b = 6.762 Å, c = 7.724 Å, β = 114.3 °
   Ca (0.000, 0.535, 0.750): 7 F at 2.19–2.45 Å
   W (0.000, 0.000, 0.500): 6 F at 2.02–2.08 Å
   F (0.000, 0.112, 0.250): 2 W at 2.08 Å, 1 Ca at 2.39 Å
   F (0.740, 0.474, 0.125): 1 W at 2.02 Å, 1 Ca at 2.19 Å
   F (0.008, 0.697, 0.471): 1 W at 2.07 Å, 2 Ca at 2.29–2.45 Å
B) P2_1/c, 106.8 Å³ per formula unit, energy above the lowest 1.3 kcal/mol; a = 5.502 Å, b = 10.771 Å, c = 7.641 Å, β = 109.4 °
   Ca (0.030, 0.016, 0.755): 7 F at 2.20–2.45 Å
   W (0.609, 0.754, 0.899): 6 F at 2.01–2.08 Å
   F (0.903, 0.885, 0.947): 1 W at 2.08 Å, 2 Ca at 2.31–2.43 Å
   F (0.859, 0.606, 0.997): 1 W at 2.07 Å, 2 Ca at 2.29–2.41 Å
   F (0.628, 0.398, 0.698): 1 W at 2.01 Å, 1 Ca at 2.20 Å
   F (0.689, 0.135, 0.648): 1 W at 2.01 Å, 1 Ca at 2.20 Å
   F (0.631, 0.675, 0.655): 2 W at 2.08 Å, 1 Ca at 2.45 Å

---

## Crystal structure (±0.03 eV per atom)

### CaW2O5
Space group Pmma (No. 51), 16 atoms in the conventional cell
Cell: a = 11.701 Å, b = 3.859 Å, c = 4.080 Å
Ca ×2 at 0.7500 0.0000 0.2577
W ×4 at 0.5819 0.5000 0.8040
O ×2 at 0.2500 0.5000 0.1490
O ×4 at 0.0945 0.5000 0.6967
O ×4 at 0.5928 0.0000 0.7869
Volume 92.1 Å³ per formula unit, formation energy -18.64 eV per formula unit

---

## Polymorphs of CaW2O4 (±1.1 kcal/mol)

1) Amm2, 79.3 Å³ per formula unit, energy above the lowest 36.5 kcal/mol
   Ca: 7 to 9 O at 2.29–3.06 Å
   W: 6 O at 2.02–2.16 Å, 1 W at 2.42 Å
   O: 2 to 4 W at 2.02–2.16 Å, 1 to 3 Ca at 2.29–3.06 Å

2) Pnma, 73.6 Å³ per formula unit, energy above the lowest 14.7 kcal/mol
   Ca: 8 O at 2.26–2.68 Å
   W: 6 O at 2.02–2.20 Å, 2 W at 2.87 Å
   O: 3 W at 2.02–2.20 Å, 2 Ca at 2.26–2.68 Å

3) P1, 84.6 Å³ per formula unit, energy above the lowest 0.0 kcal/mol
   Ca: 6 O at 2.17–2.63 Å
   W: 6 O at 2.05–2.17 Å, 3 W at 2.53–2.67 Å
   O: 3 W at 2.05–2.17 Å, 1 to 2 Ca at 2.17–2.63 Å

4) P1, 87.5 Å³ per formula unit, energy above the lowest 55.4 kcal/mol
   Ca: 4 to 6 O at 2.17–2.42 Å
   W: 4 to 6 O at 1.91–2.68 Å, 0 to 2 W at 2.38–2.59 Å
   O: 2 to 4 W at 1.91–2.68 Å, 0 to 2 Ca at 2.17–2.42 Å

---

## Crystal structure (±1.2 kcal/mol per atom)

### Ca2WN2
Space group C2/m (No. 12), 20 atoms in the conventional cell
Cell: a = 11.311 Å, b = 5.227 Å, c = 7.578 Å, β = 127.21 °
Ca ×4 at 0.6798 0.0000 0.7842; neighbours 5 N at 2.48–2.71 Å
Ca ×4 at 0.5634 0.5000 0.3412; neighbours 5 N at 2.44–3.10 Å
W ×4 at 0.8702 0.5000 0.8092; neighbours 2 N at 1.83–1.89 Å, 1 W at 2.59 Å
N ×4 at 0.6911 0.5000 0.7766; neighbours 1 W at 1.89 Å, 5 Ca at 2.44–2.71 Å
N ×4 at 0.4054 0.0000 0.6036; neighbours 1 W at 1.83 Å, 5 Ca at 2.48–3.10 Å
Volume 89.2 Å³ per formula unit, formation energy -76 kcal/mol